# Solid-state reactions, energies at 0 K (calculated)

3 SrCl2 + 2 LuBr3 → 3 SrBr2 + 2 LuCl3   3 ± 3 kcal/mol
6 RbBr + Y2Te3 → 3 Rb2Te + 2 YBr3   109 ± 12 kcal/mol

---

SrCl2 + CdS → SrS + CdCl2   28 ± 3 kcal/mol
3 MgSe + La2S3 → 3 MgS + La2Se3   -9 ± 8 kcal/mol
3 CdBr2 + Lu2Te3 → 3 CdTe + 2 LuBr3   -40 ± 10 kcal/mol